# MgZn4V2O8 polymorphs (computed, ±2 kcal/mol)

a) Imm2, 160.4 Å³ per formula unit, energy above the lowest 10.3 kcal/mol; a = 5.915 Å, b = 6.016 Å, c = 9.013 Å
   Mg: 4 O at 1.91–1.99 Å
   V: 6 O at 1.98–2.11 Å
   Zn: 4 to 5 O at 1.89–2.15 Å
   O: 1 to 3 Zn at 1.89–2.15 Å, 0 to 1 Mg at 1.91–1.99 Å, 1 to 2 V at 1.98–2.11 Å

b) Imm2, 160.6 Å³ per formula unit, energy above the lowest 6.3 kcal/mol; a = 5.910 Å, b = 6.041 Å, c = 8.996 Å
   Mg: 4 O at 1.91–2.07 Å
   V: 6 O at 1.95–2.10 Å
   Zn: 4 to 5 O at 1.92–2.17 Å, 0 to 2 Zn at 2.46 Å
   O: 1 to 4 Zn at 1.92–2.17 Å, 1 to 2 V at 1.95–2.10 Å, 0 to 1 Mg at 1.91–2.07 Å

c) P-1, 154.7 Å³ per formula unit, energy above the lowest 7.8 kcal/mol; a = 5.857 Å, b = 5.868 Å, c = 6.159 Å, α = 91.0 °, β = 117.7 °, γ = 119.4 °
   Mg: 6 O at 2.12–2.25 Å
   V: 6 O at 1.92–2.18 Å
   Zn: 4 to 6 O at 1.83–2.19 Å
   O: 2 to 3 Zn at 1.83–2.19 Å, 1 to 2 V at 1.92–2.18 Å, 0 to 1 Mg at 2.12–2.25 Å

d) C2/m, 155.9 Å³ per formula unit, energy above the lowest 0.0 kcal/mol; a = 10.156 Å, b = 5.896 Å, c = 6.241 Å, β = 123.5 °
   Mg: 6 O at 2.06–2.11 Å
   V: 6 O at 1.95–2.10 Å
   Zn: 4 to 6 O at 1.84–2.19 Å
   O: 1 to 2 V at 1.95–2.10 Å, 2 to 3 Zn at 1.84–2.19 Å, 0 to 1 Mg at 2.06–2.11 Å